# Bond lengths by coordination number (computed)

| bond | neighbours | average length, median (Å) | average length, middle 80% (Å) | crystals | example |
| --- | --- | --- | --- | --- | --- |
| Mg(II)–O | 3 | 1.91 | 1.88–1.99 | 15 | RbNaMg14O15 |
| Mg(II)–O | 4 | 1.95 | 1.92–2.03 | 123 | RbMgPO4 |
| Mg(II)–O | 5 | 2.05 | 2.00–2.11 | 106 | SrMg3La11Ga9O34 |
| Mg(II)–O | 6 | 2.08 | 2.04–2.16 | 309 | MgAl2O4 |
| Mg(II)–O | 8 | 2.28 | 2.23–2.36 | 6 | Ca3Mg9Al8Si12O48 |